Crystal structures (computed, machine-learned potential, ±3 kJ/mol per atom)

MgMo3WTe4Se2S2
Space group P1 (No. 1), 13 atoms in the conventional cell
Cell: a = 3.357 Å, b = 3.357 Å, c = 38.976 Å, α = 89.95 °, β = 89.40 °, γ = 60.00 °
Mg ×1 at 0.5586 0.2187 0.8166; neighbours 1 Se at 2.82 Å, 1 Te at 3.07 Å
Te ×1 at 0.5853 0.2017 0.6421; neighbours 3 Mo at 2.69 Å
Te ×1 at 0.6386 0.1853 0.3067; neighbours 3 W at 2.69 Å
Te ×1 at 0.5704 0.2081 0.7377; neighbours 3 Mo at 2.68 Å, 1 Mg at 3.07 Å
Te ×1 at 0.6236 0.1918 0.4026; neighbours 3 W at 2.69 Å
Mo ×1 at 0.8743 0.5679 0.9311; neighbours 6 Se at 2.53 Å
Mo ×1 at 0.6044 0.1956 0.5224; neighbours 6 S at 2.45 Å
Mo ×1 at 0.2445 0.8716 0.6900; neighbours 6 Te at 2.68 Å, 6 Mo at 3.36 Å
W ×1 at 0.2977 0.8552 0.3546; neighbours 6 Te at 2.69 Å, 6 W at 3.36 Å
Se ×1 at 0.5344 0.2374 0.9730; neighbours 3 Mo at 2.53 Å
Se ×1 at 0.5475 0.2316 0.8889; neighbours 3 Mo at 2.54 Å, 1 Mg at 2.82 Å
S ×1 at 0.2651 0.8648 0.5609; neighbours 3 Mo at 2.45 Å
S ×1 at 0.2771 0.8597 0.4840; neighbours 3 Mo at 2.45 Å
Volume 380.3 Å³ per formula unit, formation energy −523 kJ/mol

Li6CoMn3O10
Space group Cm (No. 8), 40 atoms in the conventional cell
Cell: a = 12.529 Å, b = 2.833 Å, c = 9.634 Å, β = 101.55 °
Li ×2 at 0.0977 0.0000 0.3045; neighbours 6 O at 1.96–2.15 Å
Li ×2 at 0.4136 0.5000 0.7071; neighbours 6 O at 2.02–2.22 Å
Li ×2 at 0.0091 0.5000 0.5238; neighbours 6 O at 1.87–2.34 Å
Li ×2 at 0.2890 0.0000 0.8822; neighbours 6 O at 2.02–2.26 Å
Li ×2 at 0.1945 0.5000 0.0847; neighbours 6 O at 1.91–2.31 Å
Li ×2 at 0.1016 0.5000 0.7872; neighbours 6 O at 1.96–2.14 Å
Mn ×2 at 0.0096 0.0000 0.9942; neighbours 6 O at 1.76–2.13 Å
Mn ×2 at 0.2952 0.5000 0.4062; neighbours 6 O at 1.86–1.99 Å
Mn ×2 at 0.3966 0.0000 0.1956; neighbours 6 O at 1.92–2.15 Å
Co ×2 at 0.1988 0.0000 0.6059; neighbours 6 O at 1.87–2.04 Å
O ×2 at 0.0481 0.5000 0.1354; neighbours 3 Mn at 1.96–2.09 Å, 3 Li at 1.99–2.15 Å
O ×2 at 0.3424 0.0000 0.5360; neighbours 2 Mn at 1.90 Å, 1 Co at 2.04 Å, 3 Li at 2.11–2.22 Å
O ×2 at 0.4338 0.5000 0.3361; neighbours 3 Mn at 1.95–1.99 Å, 3 Li at 2.13–2.34 Å
O ×2 at 0.2490 0.5000 0.7320; neighbours 2 Co at 1.89 Å, 4 Li at 2.02–2.12 Å
O ×2 at 0.1413 0.0000 0.9559; neighbours 1 Mn at 1.76 Å, 5 Li at 1.91–2.14 Å
O ×2 at 0.1610 0.5000 0.4612; neighbours 1 Mn at 1.86 Å, 2 Co at 1.98 Å, 3 Li at 2.11 Å
O ×2 at 0.4555 0.0000 0.8701; neighbours 2 Mn at 1.89 Å, 4 Li at 2.10–2.14 Å
O ×2 at 0.0591 0.0000 0.6459; neighbours 1 Co at 1.87 Å, 5 Li at 1.87–2.02 Å
O ×2 at 0.3577 0.5000 0.0609; neighbours 3 Mn at 1.92–2.13 Å, 3 Li at 2.10–2.26 Å
O ×2 at 0.2483 0.0000 0.2750; neighbours 3 Mn at 1.91–2.15 Å, 3 Li at 1.96–2.31 Å
Volume 167.5 Å³ per formula unit, formation energy −3919 kJ/mol

BeNF3
Space group P2_1/c (No. 14), 20 atoms in the conventional cell
Cell: a = 4.392 Å, b = 4.772 Å, c = 12.321 Å, β = 109.40 °
Be ×4 at 0.6258 0.5926 0.8171; neighbours 4 F at 1.52–1.60 Å
N ×4 at 0.1952 0.8347 0.8901; neighbours 1 F at 1.50 Å
F ×4 at 0.5333 0.8092 0.7212; neighbours 2 Be at 1.52 Å
F ×4 at 0.5230 0.7020 0.9230; neighbours 1 N at 1.50 Å, 1 Be at 1.60 Å
F ×4 at 0.0026 0.4471 0.1274; neighbours 1 Be at 1.56 Å
Volume 60.9 Å³ per formula unit, formation energy −585 kJ/mol